Relaxed crystal structures (calculated, from a machine-learned potential, ±3 kJ/mol per atom)

### Na2Al2Si3O14
Space group Fdd2 (No. 43), 168 atoms in the conventional cell
Cell: a = 17.952 Å, b = 19.132 Å, c = 6.532 Å
Na ×16 at 0.0843 0.7962 0.8526; neighbours 7 O at 2.36–2.81 Å
Al ×16 at 0.1010 0.9644 0.6123; neighbours 4 O at 1.74 Å
Si ×8 at 0.5000 0.5000 0.2296; neighbours 4 O at 1.61–1.63 Å
Si ×16 at 0.2121 0.8432 0.6001; neighbours 4 O at 1.60–1.65 Å
O ×16 at 0.0720 0.9780 0.3608; neighbours 1 Si at 1.61 Å, 1 Al at 1.74 Å, 1 Na at 2.72 Å
O ×16 at 0.1882 0.9244 0.6157; neighbours 1 Si at 1.61 Å, 1 Al at 1.74 Å, 1 Na at 2.68 Å
O ×16 at 0.0425 0.9069 0.7432; neighbours 1 Si at 1.60 Å, 1 Al at 1.74 Å, 1 Na at 2.36 Å
O ×16 at 0.1499 0.7935 0.4977; neighbours 1 Si at 1.61 Å, 1 Al at 1.75 Å, 1 Na at 2.60 Å
O ×16 at 0.2194 0.8133 0.8353; neighbours 2 Si at 1.63–1.65 Å, 1 Na at 2.45 Å
O ×16 at 0.2279 0.9305 0.1154; neighbours 1 O at 1.20 Å, 1 Na at 2.48 Å
O ×16 at 0.0298 0.8197 0.2497; neighbours 1 O at 1.20 Å, 1 Na at 2.81 Å
Volume 280.4 Å³ per formula unit, formation energy -5063 kJ/mol

### NaAlSi3O8
Space group P-1 (No. 2), 26 atoms in the conventional cell
Cell: a = 7.149 Å, b = 7.405 Å, c = 7.687 Å, α = 115.21 °, β = 107.44 °, γ = 100.50 °
Na ×2 at 0.8566 0.7267 0.7469; neighbours 7 O at 2.35–3.00 Å
Al ×2 at 0.7925 0.1582 0.8237; neighbours 4 O at 1.73–1.75 Å
Si ×2 at 0.7629 0.8179 0.1746; neighbours 4 O at 1.60–1.62 Å
Si ×2 at 0.6878 0.4202 0.2007; neighbours 4 O at 1.59–1.63 Å
Si ×2 at 0.6406 0.2041 0.4402; neighbours 4 O at 1.60–1.64 Å
O ×2 at 0.0340 0.1225 0.8662; neighbours 1 Si at 1.60 Å, 1 Al at 1.75 Å, 2 Na at 2.48–2.59 Å
O ×2 at 0.7218 0.4107 0.4156; neighbours 2 Si at 1.63 Å, 1 Na at 2.35 Å
O ×2 at 0.8101 0.2940 0.0805; neighbours 1 Si at 1.59 Å, 1 Al at 1.74 Å, 1 Na at 2.42 Å
O ×2 at 0.7401 0.0323 0.3290; neighbours 2 Si at 1.60–1.62 Å
O ×2 at 0.7324 0.2921 0.6893; neighbours 1 Si at 1.60 Å, 1 Al at 1.73 Å, 1 Na at 2.97 Å
O ×2 at 0.7760 0.6722 0.2830; neighbours 2 Si at 1.61 Å
O ×2 at 0.6107 0.8975 0.6802; neighbours 1 Si at 1.60 Å, 1 Al at 1.74 Å, 1 Na at 2.40 Å
O ×2 at 0.5623 0.6820 0.9459; neighbours 2 Si at 1.62 Å, 1 Na at 3.00 Å
Volume 163.9 Å³ per formula unit, formation energy -3979 kJ/mol

### NaAlSi3O8
Space group P-1 (No. 2), 26 atoms in the conventional cell
Cell: a = 6.964 Å, b = 7.096 Å, c = 7.108 Å, α = 78.93 °, β = 70.36 °, γ = 80.85 °
Na ×2 at 0.2899 0.1317 0.9726; neighbours 7 O at 2.25–2.96 Å
Al ×2 at 0.1810 0.0383 0.5932; neighbours 4 O at 1.76–1.78 Å
Si ×2 at 0.8584 0.5177 0.3189; neighbours 4 O at 1.60–1.63 Å
Si ×2 at 0.6900 0.4725 0.7450; neighbours 3 O at 1.61–1.66 Å, 1 Si at 2.32 Å
Si ×2 at 0.6060 0.3166 0.1718; neighbours 3 O at 1.59–1.67 Å, 1 Si at 2.32 Å
O ×2 at 0.1853 0.2553 0.6754; neighbours 1 Si at 1.60 Å, 1 Al at 1.76 Å, 1 Na at 2.43 Å
O ×2 at 0.6333 0.2932 0.9351; neighbours 2 Si at 1.66 Å, 2 Na at 2.73–2.96 Å
O ×2 at 0.9519 0.9299 0.7251; neighbours 1 O at 1.48 Å, 1 Al at 1.77 Å, 1 Na at 2.25 Å
O ×2 at 0.7745 0.4643 0.1513; neighbours 2 Si at 1.62–1.65 Å, 1 Na at 2.84 Å
O ×2 at 0.2398 0.0403 0.3295; neighbours 1 O at 1.48 Å, 1 Al at 1.78 Å, 1 Na at 2.41 Å
O ×2 at 0.7317 0.3958 0.5325; neighbours 2 Si at 1.62 Å
O ×2 at 0.3506 0.8911 0.7094; neighbours 1 Si at 1.59 Å, 1 Al at 1.76 Å, 1 Na at 2.66 Å
O ×2 at 0.0998 0.4498 0.2682; neighbours 2 Si at 1.61 Å
Volume 161.5 Å³ per formula unit, formation energy -3222 kJ/mol

### NaAlSiO4
Space group P2_13 (No. 198), 28 atoms in the conventional cell
Cell: a = 7.310 Å
Na ×4 at 0.2274 0.2726 0.7274; neighbours 6 O at 2.28–3.02 Å
Al ×4 at 0.7155 0.7845 0.2155; neighbours 4 O at 1.72–1.75 Å
Si ×4 at 0.9773 0.5227 0.4773; neighbours 4 O at 1.60–1.62 Å
O ×12 at 0.8720 0.3341 0.5272; neighbours 1 Si at 1.62 Å, 1 Al at 1.75 Å, 2 Na at 2.28–3.02 Å
O ×4 at 0.1488 0.1488 0.1488; neighbours 1 Si at 1.60 Å, 1 Al at 1.72 Å
Volume 97.7 Å³ per formula unit, formation energy -2101 kJ/mol

### NaAlSi3O8
Space group P-1 (No. 2), 26 atoms in the conventional cell
Cell: a = 7.021 Å, b = 7.600 Å, c = 7.659 Å, α = 114.77 °, β = 99.77 °, γ = 107.85 °
Na ×2 at 0.3939 0.1738 0.7371; neighbours 6 O at 2.34–2.96 Å
Al ×2 at 0.1832 0.6958 0.4105; neighbours 4 O at 1.71–1.76 Å
Si ×2 at 0.1455 0.9408 0.1906; neighbours 4 O at 1.59–1.63 Å
Si ×2 at 0.2860 0.3213 0.1423; neighbours 4 O at 1.59–1.64 Å
Si ×2 at 0.7261 0.3065 0.1906; neighbours 4 O at 1.58–1.64 Å
O ×2 at 0.2313 0.9244 0.3872; neighbours 1 Si at 1.59 Å, 1 Al at 1.76 Å, 1 Na at 2.34 Å
O ×2 at 0.0853 0.4610 0.6856; neighbours 1 Si at 1.58 Å, 1 Al at 1.71 Å
O ×2 at 0.6853 0.4386 0.7315; neighbours 1 Si at 1.59 Å, 1 Al at 1.75 Å, 1 Na at 2.41 Å
O ×2 at 0.2452 0.8438 0.0185; neighbours 2 Si at 1.61 Å, 1 Na at 2.96 Å
O ×2 at 0.4936 0.6758 0.8958; neighbours 2 Si at 1.62–1.64 Å, 1 Na at 2.42 Å
O ×2 at 0.1141 0.1898 0.9092; neighbours 2 Si at 1.63 Å, 1 Na at 2.55 Å
O ×2 at 0.3011 0.8060 0.6731; neighbours 1 Si at 1.60 Å, 1 Al at 1.74 Å, 1 Na at 2.47 Å
O ×2 at 0.7892 0.8101 0.7428; neighbours 2 Si at 1.62 Å
Volume 165.8 Å³ per formula unit, formation energy -3972 kJ/mol

### Na2SrAl4Si4O16
Space group Iba2 (No. 45), 108 atoms in the conventional cell
Cell: a = 8.380 Å, b = 9.832 Å, c = 16.688 Å
Na ×8 at 0.5392 0.1773 0.0956; neighbours 6 O at 2.32–2.75 Å
Sr ×4 at 0.0000 0.5000 0.3459; neighbours 10 O at 2.66–2.93 Å
Al ×8 at 0.5694 0.3074 0.4367; neighbours 4 O at 1.72–1.75 Å
Al ×8 at 0.7227 0.4531 0.1892; neighbours 4 O at 1.73–1.75 Å
Si ×8 at 0.2367 0.0521 0.0018; neighbours 4 O at 1.60–1.63 Å
Si ×8 at 0.9239 0.2006 0.2542; neighbours 4 O at 1.60–1.63 Å
O ×8 at 0.3802 0.1455 0.2259; neighbours 1 Si at 1.63 Å, 1 Al at 1.75 Å, 1 Na at 2.57 Å, 1 Sr at 2.66 Å
O ×8 at 0.2823 0.0027 0.0920; neighbours 1 Si at 1.63 Å, 1 Al at 1.75 Å, 2 Na at 2.32–2.75 Å
O ×8 at 0.7747 0.0952 0.2527; neighbours 1 Si at 1.62 Å, 1 Al at 1.75 Å, 1 Sr at 2.93 Å
O ×8 at 0.0522 0.1456 0.1896; neighbours 1 Si at 1.62 Å, 1 Al at 1.73 Å, 1 Na at 2.35 Å
O ×8 at 0.0027 0.7787 0.3420; neighbours 1 Si at 1.60 Å, 1 Al at 1.72 Å, 1 Sr at 2.74 Å
O ×8 at 0.1141 0.3576 0.4695; neighbours 1 Si at 1.63 Å, 1 Al at 1.75 Å, 1 Na at 2.49 Å, 1 Sr at 2.67 Å
O ×8 at 0.9224 0.8574 0.0039; neighbours 1 Si at 1.60 Å, 1 Al at 1.74 Å, 1 Na at 2.36 Å
O ×8 at 0.2732 0.5765 0.4411; neighbours 1 Si at 1.62 Å, 1 Al at 1.75 Å, 1 Sr at 2.89 Å
Volume 343.8 Å³ per formula unit, formation energy -8548 kJ/mol